## Crystal structures (computed, machine-learned potential, ±0.7 kcal/mol per atom)

Na4FeO3
Space group Cc (No. 9), 32 atoms in the conventional cell
Cell: a = 10.900 Å, b = 5.775 Å, c = 8.149 Å, β = 113.75 °
Na ×4 at 0.3870 0.3380 0.0546; neighbours 3 O at 2.20–2.27 Å
Na ×4 at 0.1168 0.1562 0.9673; neighbours 4 O at 2.28–2.58 Å
Na ×4 at 0.1931 0.7120 0.1519; neighbours 4 O at 2.34–2.56 Å
Na ×4 at 0.2916 0.8395 0.8685; neighbours 4 O at 2.30–2.39 Å
Fe ×4 at 0.0208 0.3531 0.2530; neighbours 3 O at 1.87–1.89 Å
O ×4 at 0.0630 0.0529 0.2046; neighbours 1 Fe at 1.88 Å, 5 Na at 2.20–2.56 Å
O ×4 at 0.1843 0.5019 0.3920; neighbours 1 Fe at 1.89 Å, 5 Na at 2.27–2.42 Å
O ×4 at 0.3515 0.0100 0.6571; neighbours 1 Fe at 1.87 Å, 5 Na at 2.27–2.58 Å
Volume 117.4 Å³ per formula unit, formation energy -284 kcal/mol

---

CsNb6Cl15
Space group Pmma (No. 51), 88 atoms in the conventional cell
Cell: a = 17.876 Å, b = 13.573 Å, c = 9.409 Å
Cs ×4 at 0.7500 0.7537 0.8037; neighbours 11 Cl at 3.32–4.46 Å
Nb ×4 at 0.3942 0.0000 0.0815; neighbours 5 Cl at 2.44–2.76 Å
Nb ×8 at 0.9696 0.8921 0.1446; neighbours 5 Cl at 2.43–2.65 Å
Nb ×8 at 0.8323 0.6082 0.3186; neighbours 5 Cl at 2.44–2.65 Å, 1 Nb at 2.90 Å
Nb ×2 at 0.7500 0.5000 0.5346; neighbours 5 Cl at 2.47–2.67 Å
Nb ×2 at 0.7500 0.5000 0.1037; neighbours 5 Cl at 2.44–2.69 Å, 4 Nb at 2.90 Å
Cl ×8 at 0.9340 0.7499 0.3249; neighbours 2 Nb at 2.65 Å
Cl ×8 at 0.8393 0.8765 0.0750; neighbours 2 Nb at 2.43 Å, 1 Cs at 3.44 Å
Cl ×8 at 0.8503 0.6216 0.5756; neighbours 2 Nb at 2.45–2.47 Å, 1 Cs at 3.32 Å
Cl ×4 at 0.9283 0.0000 0.3380; neighbours 2 Nb at 2.45 Å
Cl ×4 at 0.7500 0.7519 0.3300; neighbours 2 Nb at 2.44 Å, 1 Cs at 4.46 Å
Cl ×4 at 0.9418 0.5000 0.3157; neighbours 2 Nb at 2.45 Å
Cl ×2 at 0.7500 0.0000 0.8141; neighbours 2 Nb at 2.76 Å, 2 Cs at 3.34 Å
Cl ×2 at 0.7500 0.5000 0.8183; neighbours 2 Nb at 2.67–2.69 Å, 2 Cs at 3.45 Å
Cl ×8 at 0.4105 0.8761 0.2704; neighbours 2 Nb at 2.46 Å, 1 Cs at 3.39 Å
Cl ×8 at 0.8466 0.6239 0.0612; neighbours 2 Nb at 2.44 Å, 1 Cs at 3.46 Å
Cl ×4 at 0.0000 0.7487 0.0000; neighbours 2 Nb at 2.44 Å
Volume 570.7 Å³ per formula unit, formation energy -795 kcal/mol

---

NaMgNiO2
Space group R3m (No. 160), 15 atoms in the conventional cell
Cell: a = 3.286 Å, c = 20.092 Å
Na ×3 at 0.6667 0.3333 0.1887; neighbours 4 O at 2.40–2.44 Å
Mg ×3 at 0.3333 0.6667 0.3032; neighbours 4 O at 2.00–2.05 Å
Ni ×3 at 0.0000 0.0000 0.0776; neighbours 3 O at 1.90 Å
O ×3 at 0.6667 0.3333 0.0695; neighbours 3 Ni at 1.90 Å, 1 Mg at 2.00 Å, 1 Na at 2.40 Å
O ×3 at 0.0000 0.0000 0.2648; neighbours 3 Mg at 2.05 Å, 3 Na at 2.44 Å
Volume 62.7 Å³ per formula unit, formation energy -190 kcal/mol

---

## Crystal structures (±1.2 kcal/mol per atom)

### K3Ho
Space group P6_3/mmc (No. 194), 8 atoms in the conventional cell
Cell: a = 8.910 Å, c = 7.310 Å
K ×6 at 0.3392 0.1696 0.7500; neighbours 8 K at 4.38–4.53 Å, 4 Ho at 4.44 Å
Ho ×2 at 0.6667 0.3333 0.2500; neighbours 12 K at 4.44 Å
Volume 251.3 Å³ per formula unit, formation energy 47 kcal/mol

---

### Pr2Ti3Cl2O8
Space group Pbcn (No. 60), 60 atoms in the conventional cell
Cell: a = 14.623 Å, b = 11.530 Å, c = 5.023 Å
Pr ×8 at 0.3401 0.3633 0.5223; neighbours 5 O at 2.33–2.62 Å, 4 Cl at 2.80–3.44 Å
Ti ×4 at 0.0000 0.5909 0.2500; neighbours 6 O at 1.82–2.14 Å
Ti ×8 at 0.3360 0.9230 0.1275; neighbours 6 O at 1.78–2.12 Å
Cl ×8 at 0.9264 0.1049 0.9847; neighbours 4 Pr at 2.80–3.44 Å
O ×8 at 0.4227 0.0446 0.9356; neighbours 4 Ti at 2.01–2.14 Å
O ×8 at 0.7397 0.0306 0.1741; neighbours 2 Ti at 1.94 Å, 2 Pr at 2.44–2.62 Å
O ×8 at 0.2777 0.7982 0.2473; neighbours 1 Ti at 1.78 Å, 2 Pr at 2.33–2.36 Å
O ×8 at 0.9185 0.6825 0.0752; neighbours 2 Ti at 1.82–1.99 Å, 1 Pr at 2.43 Å
Volume 211.7 Å³ per formula unit, formation energy -1164 kcal/mol

---

### Nb3N
Space group Pnma (No. 62), 16 atoms in the conventional cell
Cell: a = 5.537 Å, b = 8.008 Å, c = 5.405 Å
Nb ×8 at 0.6667 0.5733 0.8410; neighbours 2 N at 2.12–2.14 Å, 2 Nb at 2.78–2.83 Å
Nb ×4 at 0.5666 0.7500 0.3639; neighbours 2 N at 2.16 Å
N ×4 at 0.5000 0.5000 0.5000; neighbours 6 Nb at 2.12–2.16 Å
Volume 59.9 Å³ per formula unit, formation energy -60 kcal/mol

---

### Mn8O13F3
Space group P1 (No. 1), 24 atoms in the conventional cell
Cell: a = 4.407 Å, b = 5.428 Å, c = 9.695 Å, α = 89.34 °, β = 89.39 °, γ = 87.53 °
Mn ×1 at 0.9823 0.8406 0.6262; neighbours 5 O at 1.89–2.00 Å, 1 F at 2.18 Å
Mn ×1 at 0.0035 0.1457 0.3693; neighbours 5 O at 1.80–1.98 Å, 1 F at 1.94 Å
Mn ×1 at 0.0237 0.8695 0.1225; neighbours 5 O at 1.80–1.92 Å, 1 F at 1.98 Å, 1 Mn at 2.76 Å
Mn ×1 at 0.9709 0.1249 0.8753; neighbours 5 O at 1.81–1.90 Å, 1 F at 1.99 Å, 1 Mn at 2.76 Å
Mn ×1 at 0.4915 0.6489 0.8804; neighbours 5 O at 1.89–2.06 Å, 1 F at 2.21 Å
Mn ×1 at 0.4977 0.6498 0.3803; neighbours 5 O at 1.80–1.99 Å, 1 F at 1.94 Å, 1 Mn at 2.81 Å
Mn ×1 at 0.4906 0.3453 0.1241; neighbours 5 O at 1.89–2.04 Å, 1 F at 2.21 Å
Mn ×1 at 0.5246 0.3611 0.6226; neighbours 4 O at 1.78–1.91 Å, 2 F at 1.96–1.99 Å, 1 Mn at 2.81 Å
O ×1 at 0.7757 0.8932 0.4561; neighbours 3 Mn at 1.90–1.99 Å
O ×1 at 0.7705 0.8942 0.9714; neighbours 3 Mn at 1.81–2.06 Å
O ×1 at 0.7898 0.1255 0.2134; neighbours 3 Mn at 1.80–1.94 Å
O ×1 at 0.7491 0.1083 0.7090; neighbours 3 Mn at 1.85–1.92 Å
O ×1 at 0.7490 0.3949 0.4631; neighbours 3 Mn at 1.84–1.95 Å
O ×1 at 0.7125 0.5934 0.7129; neighbours 3 Mn at 1.78–2.00 Å
O ×1 at 0.7203 0.3764 0.9589; neighbours 3 Mn at 1.89–1.91 Å
O ×1 at 0.2626 0.6180 0.0450; neighbours 3 Mn at 1.85–1.91 Å
O ×1 at 0.2794 0.3946 0.2954; neighbours 3 Mn at 1.91–1.98 Å
O ×1 at 0.2801 0.6170 0.5373; neighbours 3 Mn at 1.80–1.95 Å
O ×1 at 0.2534 0.8974 0.2890; neighbours 3 Mn at 1.87–1.92 Å
O ×1 at 0.2217 0.1022 0.0292; neighbours 3 Mn at 1.80–2.04 Å
O ×1 at 0.2081 0.8728 0.7887; neighbours 3 Mn at 1.89–1.92 Å
F ×1 at 0.7540 0.6369 0.2162; neighbours 3 Mn at 1.94–2.21 Å
F ×1 at 0.2396 0.3594 0.7788; neighbours 3 Mn at 1.96–2.21 Å
F ×1 at 0.2494 0.1301 0.5348; neighbours 3 Mn at 1.94–2.18 Å
Volume 231.7 Å³ per formula unit, formation energy -1094 kcal/mol